Crystal structures (computed, machine-learned potential, ±5 kJ/mol per atom)

CsScAsO4F
Space group Pna2_1 (No. 33), 64 atoms in the conventional cell
Cell: a = 10.982 Å, b = 10.453 Å, c = 10.579 Å
Cs ×4 at 0.1077 0.5728 0.5561; neighbours 7 O at 2.86–3.26 Å, 2 F at 3.35–3.51 Å
Cs ×4 at 0.6252 0.7702 0.8741; neighbours 8 O at 2.76–4.05 Å, 1 F at 3.19 Å
Sc ×4 at 0.1752 0.6106 0.2090; neighbours 5 O at 1.92–2.95 Å, 2 F at 2.10–2.17 Å
Sc ×4 at 0.9305 0.7243 0.2388; neighbours 5 O at 1.93–2.91 Å, 2 F at 2.05–2.11 Å
As ×4 at 0.3775 0.4329 0.8001; neighbours 3 O at 1.70–1.86 Å
As ×4 at 0.9310 0.0437 0.0886; neighbours 4 O at 1.63–1.74 Å
O ×4 at 0.5375 0.4961 0.4339; neighbours 2 As at 1.74–1.85 Å, 1 Cs at 3.37 Å
O ×4 at 0.5004 0.5756 0.1786; neighbours 2 As at 1.74–1.86 Å, 1 Sc at 2.32 Å, 1 Cs at 4.05 Å
O ×4 at 0.7823 0.0219 0.1098; neighbours 1 As at 1.66 Å, 1 Sc at 2.10 Å, 2 Cs at 3.95–4.01 Å
O ×4 at 0.5081 0.6786 0.6314; neighbours 1 As at 1.63 Å, 2 Cs at 2.93–3.03 Å
O ×4 at 0.5615 0.0526 0.8270; neighbours 1 O at 1.50 Å, 2 Sc at 2.02–2.95 Å, 3 Cs at 3.06–3.19 Å
O ×4 at 0.5592 0.0096 0.3033; neighbours 1 O at 1.50 Å, 2 Sc at 2.05–2.91 Å, 3 Cs at 2.86–3.26 Å
O ×4 at 0.5374 0.8387 0.1086; neighbours 2 Sc at 1.92 Å, 2 Cs at 2.76–2.97 Å
O ×4 at 0.5984 0.7245 0.3338; neighbours 1 As at 1.70 Å, 2 Sc at 2.17–2.33 Å, 1 Cs at 3.17 Å
F ×4 at 0.3160 0.6477 0.3375; neighbours 2 Sc at 2.10–2.11 Å, 1 Cs at 3.35 Å
F ×4 at 0.7773 0.7317 0.1287; neighbours 2 Sc at 2.05–2.17 Å, 2 Cs at 3.19–3.51 Å
Volume 151.8 Å³ per formula unit, formation energy -1831 kJ/mol

TbPdSb2
Space group P4/nmm (No. 129), 8 atoms in the conventional cell, origin choice 2
Cell: a = 4.363 Å, c = 9.484 Å
Tb ×2 at 0.7500 0.7500 0.7470; neighbours 9 Sb at 3.18–3.90 Å, 4 Pd at 3.20 Å, 4 Tb at 4.36 Å
Sb ×2 at 0.2500 0.7500 0.0000; neighbours 4 Sb at 3.09 Å, 4 Tb at 3.24 Å
Sb ×2 at 0.7500 0.7500 0.3357; neighbours 4 Pd at 2.68 Å, 5 Tb at 3.18–3.90 Å
Pd ×2 at 0.2500 0.7500 0.5000; neighbours 4 Sb at 2.68 Å, 4 Pd at 3.09 Å, 4 Tb at 3.20 Å
Volume 90.3 Å³ per formula unit, formation energy -367 kJ/mol
Same arrangement of atoms: SmCoSb2, URuSb2, YCuSb2, NdCoSb2

Sc2TcAu
Space group Fm-3m (No. 225), 16 atoms in the conventional cell
Cell: a = 6.543 Å
Sc ×8 at 0.7500 0.7500 0.2500; neighbours 4 Au at 2.83 Å, 4 Tc at 2.83 Å, 6 Sc at 3.27 Å
Tc ×4 at 0.5000 0.5000 0.0000; neighbours 8 Sc at 2.83 Å, 6 Au at 3.27 Å
Au ×4 at 0.0000 0.5000 0.0000; neighbours 8 Sc at 2.83 Å, 6 Tc at 3.27 Å
Volume 70.0 Å³ per formula unit, formation energy -189 kJ/mol
Same arrangement of atoms: HoLuAg2, HfTaMn2, WMn2Sn, Sc2CoCu